# Ternary bromides from RbBr and bromides of group 13 (computed, ±0.04 eV)

| element | reaction | energy per formula unit of product (eV) |
| --- | --- | --- |
| Al | AlBr3 + RbBr ⟶ RbAlBr4 | −0.67 |
| Ga | GaBr3 + RbBr ⟶ RbGaBr4 | −0.56 |
| In | InBr3 + RbBr ⟶ RbInBr4 | −0.24 |

* * *

# Ternary bromides from RbBr and bromides of the 3d metals (±0.05 eV)

- Mn: reaction MnBr2 + 2 RbBr = Rb2MnBr4, reaction energy per formula unit formed -0.09 eV
- Co: reaction CoBr2 + 2 RbBr = Rb2CoBr4, reaction energy per formula unit formed -0.19 eV
- Zn: reaction ZnBr2 + 2 RbBr = Rb2ZnBr4, reaction energy per formula unit formed -0.36 eV

* * *

# Ternary fluorides from RbF and fluorides of the lanthanides (±7 kJ/mol)

- Dy: reaction DyF3 + 3 RbF = Rb3DyF6, energy per formula unit of product 18 kJ/mol
- Er: reaction ErF3 + 3 RbF = Rb3ErF6, energy per formula unit of product 5 kJ/mol
- Yb: reaction YbF3 + 3 RbF = Rb3YbF6, energy per formula unit of product -7 kJ/mol
- Lu: reaction LuF3 + 3 RbF = Rb3LuF6, energy per formula unit of product -23 kJ/mol

* * *

# Ternary fluorides from RbF and fluorides of the 3d metals (±0.07 eV)

element: Sc, Cr, Fe, Co
reaction: ScF3 + 3 RbF -> Rb3ScF6, CrF3 + 3 RbF -> Rb3CrF6, FeF3 + 3 RbF -> Rb3FeF6, CoF3 + 3 RbF -> Rb3CoF6
energy per formula unit of product (eV): −1.11, −1.41, −1.22, −1.42